## Mixtures of solids and their lowest-energy products at 0 K (computed)

6 CuTe + 4 Ga ⟶ Cu3Ga + 3 CuGaTe2   -357 ± 60 kJ/mol
4 GeBr2 + Os ⟶ 2 GeBr4 + OsGe2   -48 ± 20 kJ/mol
Gd2O3 + IrO2: no products of lower energy found
NdBr3 + Hg2Br2: no products of lower energy found
SnI2 + LiI: no products of lower energy found
CsBr + Al: no products of lower energy found
TlBr3 + 3 Rb ⟶ Tl + 3 RbBr   -964 ± 13 kJ/mol
2 CeF3 + 3 Ca ⟶ 2 Ce + 3 CaF2   -278 ± 20 kJ/mol


Rh2O3 + CoO = CoRh2O4
Formation energies (kJ/mol): Rh2O3 −413; CoO −232; CoRh2O4 −693.
ΔE = 1×(−693) − 1×(−413) − 1×(−232) = −48 ± 11 kJ/mol

WF6 + 2 Ce = W + 2 CeF3
Formation energies (kJ/mol): WF6 −1794; Ce 0; W 0; CeF3 −1710.
ΔE = 1×(0) + 2×(−1710) − 1×(−1794) − 2×(0) = −1626 ± 17 kJ/mol

CeCl3 + CCl4: no products of lower energy found

CrCl3 + Tb = Cr + TbCl3
Formation energies (kJ/mol): CrCl3 −553.3; Tb 0.0; Cr 0.0; TbCl3 −1012.5.
ΔE = 1×(0.0) + 1×(−1012.5) − 1×(−553.3) − 1×(0.0) ≈ −459 ± 10 kJ/mol

CaCl2 + VCl5: no products of lower energy found

3 PCl5 + 5 Pr = 3 P + 5 PrCl3
Formation energies (kJ/mol): PCl5 −437.4; Pr 0.0; P 0.0; PrCl3 −1041.4.
ΔE = 3×(0.0) + 5×(−1041.4) − 3×(−437.4) − 5×(0.0) ≈ −3895 ± 40 kJ/mol

Tl2O + Hg: no products of lower energy found

CeS2 + Tl2S: no products of lower energy found

Eu2O3 + TiO2 = Eu2TiO5
Formation energies (kJ/mol): Eu2O3 −1667; TiO2 −949; Eu2TiO5 −2684.
ΔE = 1×(−2684) − 1×(−1667) − 1×(−949) = −68 ± 13 kJ/mol

2 IrI3 + 3 Ca = 2 Ir + 3 CaI2
Formation energies (kJ/mol): IrI3 −69; Ca 0; Ir 0; CaI2 −537.
ΔE = 2×(0) + 3×(−537) − 2×(−69) − 3×(0) = −1473 ± 20 kJ/mol


Zr3N4 + HoN: no products of lower energy found
DyN + TmN: no products of lower energy found
CaTe + La: no products of lower energy found
Sr3N2 + TmN: no products of lower energy found
Sb2O3 + SnO2: no products of lower energy found
Sb2O3 + Pb: no products of lower energy found
CeTe2 + Dy ⟶ CeTe + DyTe   -1.92 ± 0.15 eV
NiTe + Bi: no products of lower energy found


Gd2Se3 + OsSe2: no products of lower energy found

Pr2S3 + Al: no products of lower energy found

Ce2Se3 + 2 Cs = 2 CeSe + Cs2Se
Formation energies (kcal/mol): Ce2Se3 -259; Cs 0; CeSe -100; Cs2Se -89.
ΔE = 2×(-100) + 1×(-89) − 1×(-259) − 2×(0) = -30 ± 6 kcal/mol


PuF4 + PbF4: no products of lower energy found
3 SnO2 + 4 Al → 3 Sn + 2 Al2O3   -391 ± 6 kcal/mol
GeF2 + 2 RuF4 → GeF4 + 2 RuF3   -70 ± 2 kcal/mol
WBr6 + 3 Co → W + 3 CoBr2   -74 ± 5 kcal/mol
CdO + La2O3: no products of lower energy found
CeN + Be3N2: no products of lower energy found
Tm2Te3 + 2 Sm → Tm + 2 SmTe + TmTe   -61 ± 6 kcal/mol
Sb2Se3 + Ag2Se: no products of lower energy found


TiTe2 + Bi: no products of lower energy found
NiCl2 + PmCl3: no products of lower energy found